# Mg2Ti3O8 polymorphs (calculated, ±8 kJ/mol)

A) P6_3mc, 140.0 Å³ per formula unit, relative energy 0.0 kJ/mol
   Mg: 6 O at 2.07–2.10 Å
   Mg: 4 O at 1.95–2.00 Å
   Ti: 6 O at 1.90–2.03 Å, 2 Ti at 2.88 Å
   O: 2 Ti at 1.90 Å, 1 Mg at 2.07 Å
   O: 2 Mg at 1.95–2.10 Å, 2 Ti at 1.99 Å
   O: 3 Ti at 1.94 Å
   O: 1 Mg at 2.00 Å, 3 Ti at 2.03 Å

B) C2/m, 139.5 Å³ per formula unit, relative energy 18.1 kJ/mol
   Mg: 6 O at 2.09–2.22 Å
   Ti: 6 O at 1.95 Å
   Ti: 6 O at 1.88–2.05 Å, 1 Ti at 2.75 Å
   O: 2 Ti at 1.88 Å, 1 Mg at 2.10 Å
   O: 3 Ti at 1.95–2.05 Å, 1 Mg at 2.21 Å
   O: 2 Ti at 1.93 Å, 2 Mg at 2.09–2.22 Å

# Crystal structures (±0.05 eV per atom)

### MgTi3
Space group P-6m2 (No. 187), 4 atoms in the conventional cell
Cell: a = 2.971 Å, c = 9.685 Å
Mg ×1 at 0.6667 0.3333 0.0000
Ti ×1 at 0.6667 0.3333 0.5000
Ti ×2 at 0.0000 0.0000 0.2657
Volume 74.0 Å³ per formula unit, formation energy 0.36 eV per formula unit

---

### Mg7Ti
Space group Fm-3m (No. 225), 32 atoms in the conventional cell
Cell: a = 8.852 Å
Mg ×24 at 0.7500 0.2500 0.5000
Mg ×4 at 0.5000 0.5000 0.5000
Ti ×4 at 0.0000 0.5000 0.5000
Volume 173.4 Å³ per formula unit, formation energy 0.69 eV per formula unit

---

### Mg2Ti
Space group Cmcm (No. 63), 12 atoms in the conventional cell
Cell: a = 9.209 Å, b = 5.447 Å, c = 4.922 Å
Mg ×8 at 0.6631 0.1603 0.7500
Ti ×4 at 0.5000 0.6375 0.7500
Volume 61.7 Å³ per formula unit, formation energy 0.77 eV per formula unit

---

### MgTi3
Space group Pmmn (No. 59), 8 atoms in the conventional cell, origin choice 2
Cell: a = 4.782 Å, b = 5.847 Å, c = 5.207 Å
Mg ×2 at 0.7500 0.7500 0.8403
Ti ×4 at 0.7500 0.0027 0.3443
Ti ×2 at 0.7500 0.2500 0.8397
Volume 72.8 Å³ per formula unit, formation energy 0.54 eV per formula unit

---

### MgTi
Space group P3m1 (No. 156), 6 atoms in the conventional cell
Cell: a = 3.004 Å, c = 15.023 Å
Mg ×1 at 0.0000 0.0000 0.9948
Mg ×1 at 0.6667 0.3333 0.5088
Mg ×1 at 0.0000 0.0000 0.3314
Ti ×1 at 0.6667 0.3333 0.8229
Ti ×1 at 0.0000 0.0000 0.6767
Ti ×1 at 0.6667 0.3333 0.1653
Volume 39.1 Å³ per formula unit, formation energy 0.25 eV per formula unit

---

### MgTi2
Space group Cm (No. 8), 12 atoms in the conventional cell
Cell: a = 11.084 Å, b = 2.954 Å, c = 7.092 Å, β = 105.72 °
Mg ×2 at 0.8922 0.5000 0.2750
Mg ×2 at 0.5547 0.5000 0.6123
Ti ×2 at 0.5010 0.5000 0.9981
Ti ×2 at 0.6764 0.0000 0.3268
Ti ×2 at 0.8249 0.5000 0.6788
Ti ×2 at 0.7174 0.0000 0.9423
Volume 55.9 Å³ per formula unit, formation energy 0.50 eV per formula unit

# Crystal structures (±0.03 eV per atom)

### MgYbTiO3
Space group Cm (No. 8), 12 atoms in the conventional cell
Cell: a = 6.525 Å, b = 5.574 Å, c = 4.253 Å, β = 101.34 °
Yb ×2 at 0.8821 0.0000 0.1087; neighbours 9 O at 2.28–3.07 Å
Mg ×2 at 0.2305 0.0000 0.7666; neighbours 3 O at 1.94 Å
Ti ×2 at 0.5375 0.0000 0.4615; neighbours 6 O at 2.08–2.20 Å
O ×4 at 0.2786 0.7497 0.4716; neighbours 1 Mg at 1.94 Å, 2 Ti at 2.09–2.20 Å, 3 Yb at 2.28–3.07 Å
O ×2 at 0.5260 0.0000 0.9700; neighbours 1 Mg at 1.95 Å, 2 Ti at 2.08–2.18 Å, 3 Yb at 2.28–3.04 Å
Volume 75.8 Å³ per formula unit, formation energy -14.10 eV per formula unit

---

### MgYb2Ti2O6
Space group R-3 (No. 148), 33 atoms in the conventional cell
Cell: a = 5.445 Å, c = 15.240 Å
Yb ×6 at 0.6667 0.3333 0.9627; neighbours 6 O at 2.31–2.51 Å
Mg ×3 at 0.0000 0.0000 0.0000; neighbours 6 O at 2.08 Å
Ti ×6 at 0.0000 0.0000 0.8269; neighbours 6 O at 2.04–2.11 Å
O ×18 at 0.2603 0.3271 0.9151; neighbours 2 Ti at 2.04–2.11 Å, 1 Mg at 2.08 Å, 2 Yb at 2.31–2.51 Å
Volume 130.4 Å³ per formula unit, formation energy -34.01 eV per formula unit
Same arrangement of atoms: MgMn2Al2O6, MgCo2Al2O6, MgCd2Co2O6

---

### MgYb2Ti2O6
Space group R3 (No. 146), 33 atoms in the conventional cell
Cell: a = 5.480 Å, c = 14.918 Å
Yb ×3 at 0.3333 0.6667 0.0130; neighbours 6 O at 2.31–2.42 Å
Yb ×3 at 0.3333 0.6667 0.2701; neighbours 6 O at 2.30–2.51 Å
Mg ×3 at 0.6667 0.3333 0.1385; neighbours 6 O at 2.06–2.13 Å
Ti ×3 at 0.0000 0.0000 0.1450; neighbours 6 O at 2.07–2.10 Å, 1 Ti at 2.43 Å
Ti ×3 at 0.6667 0.3333 0.3157; neighbours 6 O at 2.01–2.09 Å, 1 Ti at 2.43 Å
O ×9 at 0.7379 0.0647 0.0602; neighbours 2 Ti at 2.01–2.07 Å, 1 Mg at 2.06 Å, 2 Yb at 2.31–2.51 Å
O ×9 at 0.3371 0.0741 0.2292; neighbours 2 Ti at 2.09 Å, 1 Mg at 2.13 Å, 2 Yb at 2.30–2.42 Å
Volume 129.4 Å³ per formula unit, formation energy -34.31 eV per formula unit

---

### MgYb2TiO6
Space group P2_1/c (No. 14), 20 atoms in the conventional cell
Cell: a = 5.213 Å, b = 5.539 Å, c = 9.143 Å, β = 124.30 °
Yb ×4 at 0.2278 0.0697 0.7477; neighbours 8 O at 2.18–2.73 Å
Mg ×2 at 0.0000 0.5000 0.5000; neighbours 6 O at 2.06 Å
Ti ×2 at 0.5000 0.5000 0.0000; neighbours 6 O at 1.94–1.97 Å
O ×4 at 0.3770 0.4520 0.7568; neighbours 1 Ti at 1.95 Å, 1 Mg at 2.06 Å, 2 Yb at 2.18–2.24 Å
O ×4 at 0.2520 0.7976 0.9345; neighbours 1 Ti at 1.97 Å, 1 Mg at 2.06 Å, 3 Yb at 2.23–2.73 Å
O ×4 at 0.1397 0.3133 0.9421; neighbours 1 Ti at 1.94 Å, 1 Mg at 2.06 Å, 3 Yb at 2.23–2.64 Å
Volume 109.0 Å³ per formula unit, formation energy -35.04 eV per formula unit

---

### MgZn2Ti2O6
Space group P1 (No. 1), 11 atoms in the conventional cell
Cell: a = 5.097 Å, b = 5.103 Å, c = 5.611 Å, α = 91.92 °, β = 111.82 °, γ = 118.83 °
Mg ×1 at 0.1352 0.5672 0.6872; neighbours 6 O at 1.97–2.59 Å
Ti ×1 at 0.7562 0.3578 0.1072; neighbours 6 O at 1.94–2.21 Å, 1 Zn at 2.60 Å, 1 Ti at 2.68 Å
Ti ×1 at 0.0320 0.0365 0.0661; neighbours 6 O at 1.89–2.27 Å, 1 Ti at 2.68 Å
Zn ×1 at 0.3929 0.1962 0.5950; neighbours 6 O at 2.04–2.16 Å, 1 Ti at 2.60 Å
Zn ×1 at 0.6188 0.8116 0.4520; neighbours 4 O at 1.94–2.27 Å
O ×1 at 0.1993 0.4221 0.3661; neighbours 2 Zn at 1.96–2.05 Å, 2 Ti at 2.03–2.13 Å, 1 Mg at 2.12 Å
O ×1 at 0.9325 0.7893 0.3485; neighbours 2 Zn at 1.94–2.10 Å, 2 Ti at 2.12 Å, 1 Mg at 2.40 Å
O ×1 at 0.5519 0.1382 0.3255; neighbours 2 Ti at 1.94–2.27 Å, 2 Zn at 1.96–2.04 Å, 1 Mg at 2.59 Å
O ×1 at 0.2532 0.2772 0.8745; neighbours 2 Ti at 1.89–2.21 Å, 1 Mg at 2.04 Å, 1 Zn at 2.05 Å
O ×1 at 0.5818 0.9602 0.8190; neighbours 1 Mg at 2.00 Å, 2 Ti at 2.02–2.12 Å, 2 Zn at 2.07–2.27 Å
O ×1 at 0.8733 0.6028 0.8574; neighbours 1 Mg at 1.97 Å, 2 Ti at 1.98–2.08 Å, 1 Zn at 2.16 Å
Volume 114.5 Å³ per formula unit, formation energy -28.10 eV per formula unit

---

### MgZn4Ti2O8
Space group P1 (No. 1), 15 atoms in the conventional cell
Cell: a = 5.267 Å, b = 5.904 Å, c = 7.335 Å, α = 75.58 °, β = 75.67 °, γ = 88.60 °
Mg ×1 at 0.3323 0.6450 0.2763; neighbours 4 O at 1.86–2.13 Å
Ti ×1 at 0.6274 0.9464 0.9460; neighbours 4 O at 1.73–1.90 Å, 1 Ti at 2.89 Å
Ti ×1 at 0.4795 0.4914 0.9171; neighbours 5 O at 1.76–2.17 Å, 1 Ti at 2.89 Å
Zn ×1 at 0.0828 0.1134 0.4393; neighbours 3 O at 1.84–2.14 Å
Zn ×1 at 0.6410 0.2947 0.5139; neighbours 3 O at 1.90–2.10 Å
Zn ×1 at 0.0805 0.5452 0.6581; neighbours 4 O at 1.91–2.06 Å
Zn ×1 at 0.8864 0.3400 0.1561; neighbours 3 O at 2.00–2.12 Å
O ×1 at 0.2147 0.8192 0.4573; neighbours 2 Zn at 1.84–1.91 Å, 1 Mg at 1.86 Å
O ×1 at 0.2985 0.3548 0.4787; neighbours 3 Zn at 1.90–2.06 Å, 1 Mg at 1.95 Å
O ×1 at 0.3136 0.7893 0.9846; neighbours 2 Ti at 1.84–2.06 Å, 1 Mg at 2.12 Å
O ×1 at 0.7005 0.6400 0.0764; neighbours 2 Ti at 1.90–2.17 Å, 1 Zn at 2.03 Å, 1 Mg at 2.13 Å
O ×1 at 0.1643 0.3911 0.9057; neighbours 1 Ti at 1.80 Å, 2 Zn at 1.97–2.00 Å
O ×1 at 0.5939 0.2015 0.0565; neighbours 2 Ti at 1.87–1.93 Å, 1 Zn at 2.12 Å
O ×1 at 0.6886 0.5192 0.6848; neighbours 1 Ti at 1.76 Å, 2 Zn at 2.03–2.10 Å
O ×1 at 0.7711 0.0337 0.6991; neighbours 1 Ti at 1.73 Å, 2 Zn at 2.01–2.14 Å
Volume 213.9 Å³ per formula unit, formation energy -31.85 eV per formula unit

# Mg6TiL (Amm2), L = V, Cr, Fe, Cu and Zn (±0.05 eV per atom)

compound: Mg6TiV, Mg6TiCr, Mg6TiFe, Mg6TiCu, Mg6TiZn
a (Å): 4.967, 4.949, 4.889, 4.823, 4.885
b (Å): 6.095, 6.144, 5.963, 6.023, 6.080
c (Å): 10.859, 10.842, 10.875, 10.938, 10.974
volume per formula unit (Å³): 164.4, 164.8, 158.5, 158.9, 163.0
formation energy from the elements (eV per formula unit): 1.88, 1.74, 1.70, 1.05, 0.65

# Mg7Ti polymorphs (±5 kJ/mol)

A) P-6m2, 173.6 Å³ per formula unit, energy above the lowest 6.4 kJ/mol; a = 6.333 Å, c = 4.999 Å
   Mg (0.502, 0.003, 0.000): 10 Mg at 3.11–3.20 Å, 2 Ti at 3.17 Å
   Mg (0.322, 0.161, 0.500): 10 Mg at 3.06–3.27 Å, 2 Ti at 3.06 Å
   Mg (0.333, 0.667, 0.500): 12 Mg at 3.11–3.17 Å
   Ti (0.000, 0.000, 0.000): 12 Mg at 3.06–3.17 Å
B) Fm-3m, 173.4 Å³ per formula unit, energy above the lowest 0.0 kJ/mol; a = 8.852 Å
   Mg (0.750, 0.250, 0.500): 10 Mg at 3.13 Å, 2 Ti at 3.13 Å
   Mg (0.500, 0.500, 0.500): 12 Mg at 3.13 Å
   Ti (0.000, 0.500, 0.500): 12 Mg at 3.13 Å

# MgTiO2 polymorphs (±7 meV/atom)

1) C2/m, 42.6 Å³ per formula unit, relative energy 214 meV/atom; a = 15.405 Å, b = 2.888 Å, c = 10.255 Å, β = 131.6 °
   Mg (0.175, 0.500, 0.145): 5 O at 1.98–2.09 Å
   Mg (0.983, 0.000, 0.842): 4 O at 2.01–2.12 Å
   Ti (0.869, 0.500, 0.200): 6 O at 1.96–2.36 Å, 2 Ti at 2.89 Å
   Ti (0.321, 0.500, 0.495): 6 O at 2.17–2.25 Å, 4 Ti at 2.67–2.89 Å
   O (0.653, 0.500, 0.690): 1 Mg at 1.98 Å, 3 Ti at 1.99–2.19 Å
   O (0.034, 0.500, 0.317): 3 Ti at 1.96–2.25 Å, 2 Mg at 2.06 Å
   O (0.836, 0.000, 0.013): 3 Mg at 2.09–2.12 Å, 3 Ti at 2.17–2.36 Å
   O (0.190, 0.000, 0.304): 3 Mg at 2.01–2.07 Å, 3 Ti at 2.17 Å

2) C2/m, 43.4 Å³ per formula unit, relative energy 91 meV/atom; a = 15.274 Å, b = 2.848 Å, c = 10.653 Å, β = 131.5 °
   Mg (0.100, 0.000, 0.739): 5 O at 2.00–2.07 Å
   Mg (0.187, 0.500, 0.554): 5 O at 1.92–2.30 Å
   Ti (0.151, 0.500, 0.103): 5 O at 2.02–2.22 Å, 4 Ti at 2.82–2.85 Å
   Ti (0.949, 0.000, 0.790): 5 O at 1.94–2.25 Å, 4 Ti at 2.82–2.85 Å
   O (0.382, 0.500, 0.058): 3 Ti at 1.94–2.02 Å, 1 Mg at 2.00 Å
   O (0.192, 0.500, 0.343): 3 Mg at 1.98–2.30 Å, 3 Ti at 2.15–2.19 Å
   O (0.300, 0.000, 0.250): 3 Mg at 1.95–2.04 Å, 2 Ti at 2.22 Å
   O (0.973, 0.500, 0.652): 3 Mg at 1.92–2.07 Å, 2 Ti at 2.25 Å

3) C2/m, 42.2 Å³ per formula unit, relative energy 15 meV/atom; a = 15.182 Å, b = 2.869 Å, c = 10.526 Å, β = 132.5 °
   Mg (0.182, 0.000, 0.327): 6 O at 1.96–2.29 Å
   Mg (0.428, 0.500, 0.093): 5 O at 1.92–2.10 Å
   Ti (0.963, 0.500, 0.591): 4 O at 2.10–2.14 Å, 5 Ti at 2.79–2.87 Å
   Ti (0.320, 0.500, 0.247): 5 O at 2.02–2.21 Å, 4 Ti at 2.87 Å
   O (0.179, 0.000, 0.542): 3 Mg at 2.12–2.29 Å, 3 Ti at 2.14–2.21 Å
   O (0.135, 0.500, 0.838): 3 Ti at 2.04–2.10 Å, 2 Mg at 2.10 Å
   O (0.943, 0.500, 0.772): 4 Mg at 2.02–2.04 Å, 1 Ti at 2.13 Å
   O (0.195, 0.000, 0.154): 2 Mg at 1.92–1.96 Å, 2 Ti at 2.02 Å

4) R-3m, 37.5 Å³ per formula unit, relative energy 0 meV/atom; a = 2.883 Å, c = 15.613 Å
   Mg (0.667, 0.333, 0.833): 6 O at 2.05 Å
   Ti (0.000, 0.000, 0.000): 6 O at 2.18 Å, 6 Ti at 2.88 Å
   O (0.333, 0.667, 0.910): 3 Mg at 2.05 Å, 3 Ti at 2.18 Å